# Polymorphs of Rb3DyCl6 (computed, ±1.5 kcal/mol)

a) C2/c, 311.2 Å³ per formula unit, energy above the lowest 0.0 kcal/mol
   Rb: 8 to 10 Cl at 3.16–4.18 Å
   Dy: 6 Cl at 2.60–2.65 Å
   Cl: 1 Dy at 2.60–2.65 Å, 4 to 5 Rb at 3.16–4.18 Å
b) Fm-3m, 357.4 Å³ per formula unit, energy above the lowest 20.6 kcal/mol
   Rb: 6 to 12 Cl at 3.02–3.99 Å
   Dy: 6 Cl at 2.61 Å
   Cl: 1 Dy at 2.61 Å, 5 Rb at 3.02–3.99 Å

---

# Crystal structure (±0.03 eV/atom)

### RbDyO2
Space group R-3m (No. 166), 12 atoms in the conventional cell
Cell: a = 3.481 Å, c = 19.375 Å
Rb ×3 at 0.6667 0.3333 0.3333; neighbours 6 O at 2.90 Å
Dy ×3 at 0.0000 0.0000 0.5000; neighbours 6 O at 2.31 Å
O ×6 at 0.3333 0.6667 0.4413; neighbours 3 Dy at 2.31 Å, 3 Rb at 2.90 Å
Volume 67.8 Å³ per formula unit, formation energy -3.004 eV/atom
Same arrangement of atoms: RbNdS2, KHoO2, RbTmS2

---

# Crystal structures (±1.2 kcal/mol per atom)

Dy2Rh3Ga9
Space group Cmcm (No. 63), 56 atoms in the conventional cell
Cell: a = 12.877 Å, b = 7.481 Å, c = 9.433 Å
Dy ×8 at 0.1644 0.1663 0.7500; neighbours 11 Ga at 2.98–3.09 Å, 6 Rh at 3.40–3.44 Å, 3 Dy at 4.23–4.34 Å
Ga ×4 at 0.0000 0.8743 0.7500; neighbours 2 Rh at 2.54 Å, 6 Ga at 2.71–2.73 Å, 2 Dy at 3.04 Å
Ga ×16 at 0.8330 0.8323 0.9221; neighbours 3 Rh at 2.54–2.60 Å, 5 Ga at 2.71–2.91 Å, 3 Dy at 2.98–3.09 Å
Ga ×8 at 0.0000 0.6669 0.4359; neighbours 3 Rh at 2.56–2.61 Å, 5 Ga at 2.77–2.82 Å, 2 Dy at 3.02 Å
Ga ×8 at 0.8949 0.5569 0.7500; neighbours 2 Rh at 2.54 Å, 6 Ga at 2.71–2.78 Å, 2 Dy at 3.02–3.08 Å
Rh ×8 at 0.1715 0.5000 0.0000; neighbours 8 Ga at 2.54–2.61 Å, 4 Dy at 3.40–3.44 Å
Rh ×4 at 0.0000 0.0000 0.0000; neighbours 8 Ga at 2.54–2.60 Å, 4 Dy at 3.40 Å
Volume 227.2 Å³ per formula unit, formation energy -262 kcal/mol

MnFeH4O2F5
Space group Imma (No. 74), 52 atoms in the conventional cell
Cell: a = 7.535 Å, b = 10.879 Å, c = 6.600 Å
Mn ×4 at 0.0000 0.0000 0.5000; neighbours 4 F at 2.11 Å, 2 O at 2.14 Å
Fe ×4 at 0.7500 0.7500 0.7500; neighbours 6 F at 1.92–1.94 Å
H ×16 at 0.3973 0.4092 0.6148; neighbours 1 O at 0.97 Å
O ×8 at 0.0000 0.9311 0.1955; neighbours 2 H at 0.97 Å, 1 Mn at 2.14 Å
F ×4 at 0.0000 0.7500 0.8229; neighbours 2 Fe at 1.94 Å
F ×16 at 0.2093 0.3755 0.4491; neighbours 1 Fe at 1.92 Å, 1 Mn at 2.11 Å
Volume 135.3 Å³ per formula unit, formation energy -606 kcal/mol

CaMo2O4
Space group P1 (No. 1), 42 atoms in the conventional cell
Cell: a = 5.867 Å, b = 6.275 Å, c = 15.742 Å, α = 85.25 °, β = 89.92 °, γ = 63.99 °
Ca ×1 at 0.3413 0.8674 0.0249; neighbours 5 O at 2.16–2.93 Å
Ca ×1 at 0.6554 0.1823 0.3317; neighbours 6 O at 2.26–2.33 Å
Ca ×1 at 0.8530 0.8684 0.1588; neighbours 6 O at 2.24–2.37 Å
Ca ×1 at 0.3248 0.7890 0.6725; neighbours 6 O at 2.19–2.42 Å
Ca ×1 at 0.4391 0.4922 0.5009; neighbours 6 O at 2.19–2.36 Å
Ca ×1 at 0.3113 0.1256 0.8241; neighbours 8 O at 2.16–2.93 Å
Mo ×1 at 0.8713 0.3617 0.1689; neighbours 6 O at 2.01–2.23 Å, 1 Mo at 2.47 Å
Mo ×1 at 0.8513 0.5902 0.3651; neighbours 4 O at 1.90–2.67 Å, 1 Mo at 2.33 Å
Mo ×1 at 0.9795 0.5109 0.9866; neighbours 6 O at 2.08–2.13 Å, 3 Mo at 2.58–2.77 Å
Mo ×1 at 0.2892 0.3674 0.1646; neighbours 6 O at 2.05–2.20 Å, 1 Mo at 2.47 Å
Mo ×1 at 0.4355 0.0043 0.5012; neighbours 6 O at 1.97–2.24 Å, 1 Mo at 2.53 Å
Mo ×1 at 0.7307 0.2154 0.6945; neighbours 3 O at 1.90–2.02 Å, 1 Mo at 2.30 Å
Mo ×1 at 0.0097 0.9944 0.5047; neighbours 6 O at 2.04–2.21 Å, 1 Mo at 2.53 Å
Mo ×1 at 0.1291 0.6592 0.8438; neighbours 6 O at 2.01–2.35 Å, 2 Mo at 2.59–2.66 Å
Mo ×1 at 0.4432 0.7817 0.3030; neighbours 4 O at 1.91–2.58 Å, 1 Mo at 2.33 Å
Mo ×1 at 0.7192 0.5995 0.8449; neighbours 6 O at 1.98–2.29 Å, 3 Mo at 2.58–2.80 Å
Mo ×1 at 0.9157 0.4522 0.6422; neighbours 4 O at 1.90–2.37 Å, 1 Mo at 2.30 Å
Mo ×1 at 0.6786 0.2768 0.9711; neighbours 3 O at 1.88–1.96 Å, 2 Mo at 2.77–2.80 Å
O ×1 at 0.7190 0.6560 0.0797; neighbours 2 Mo at 2.08 Å, 2 Ca at 2.16–2.27 Å
O ×1 at 0.0136 0.5156 0.2526; neighbours 3 Mo at 2.00–2.07 Å, 1 Ca at 2.37 Å
O ×1 at 0.1567 0.6457 0.0698; neighbours 2 Mo at 2.06–2.11 Å, 2 Ca at 2.18–2.29 Å
O ×1 at 0.1433 0.2186 0.0820; neighbours 3 Mo at 2.04–2.13 Å, 1 Ca at 2.26 Å
O ×1 at 0.3233 0.2880 0.4191; neighbours 2 Mo at 1.97–2.67 Å, 2 Ca at 2.19–2.27 Å
O ×1 at 0.4996 0.5163 0.2324; neighbours 3 Mo at 1.99–2.23 Å, 1 Ca at 2.33 Å
O ×1 at 0.6625 0.1311 0.5793; neighbours 3 Mo at 2.02–2.24 Å, 1 Ca at 2.30 Å
O ×1 at 0.4815 0.0307 0.2360; neighbours 2 Mo at 1.91–2.13 Å, 2 Ca at 2.30–2.35 Å
O ×1 at 0.8247 0.3317 0.4291; neighbours 2 Mo at 1.90–2.16 Å, 2 Ca at 2.30–2.36 Å
O ×1 at 0.6422 0.2484 0.0947; neighbours 3 Mo at 1.96–2.20 Å, 1 Ca at 2.29 Å
O ×1 at 0.7977 0.8609 0.4321; neighbours 3 Mo at 1.98–2.23 Å, 1 Ca at 2.29 Å
O ×1 at 0.9883 0.0579 0.2453; neighbours 2 Mo at 2.01–2.58 Å, 2 Ca at 2.24–2.26 Å
O ×1 at 0.0122 0.9787 0.7608; neighbours 2 Mo at 1.90–2.14 Å, 2 Ca at 2.25–2.55 Å
O ×1 at 0.1515 0.1618 0.5842; neighbours 3 Mo at 2.03–2.09 Å, 1 Ca at 2.41 Å
O ×1 at 0.1114 0.6856 0.5811; neighbours 2 Mo at 2.04–2.37 Å, 2 Ca at 2.22 Å
O ×1 at 0.5875 0.8577 0.7514; neighbours 1 Mo at 1.98 Å, 2 Ca at 2.16–2.19 Å
O ×1 at 0.3582 0.7826 0.8930; neighbours 2 Mo at 2.01–2.09 Å, 2 Ca at 2.18–2.23 Å
O ×1 at 0.2868 0.8531 0.4163; neighbours 3 Mo at 2.00–2.09 Å, 1 Ca at 2.33 Å
O ×1 at 0.5027 0.4375 0.7733; neighbours 3 Mo at 1.98–2.35 Å, 2 Ca at 2.42–2.72 Å
O ×1 at 0.6326 0.6765 0.5732; neighbours 2 Mo at 1.90–2.09 Å, 2 Ca at 2.29 Å
O ×1 at 0.8054 0.8332 0.9109; neighbours 3 Mo at 2.07–2.09 Å, 1 Ca at 2.93 Å
O ×1 at 0.9645 0.2559 0.9111; neighbours 3 Mo at 1.88–2.17 Å, 2 Ca at 2.32–2.93 Å
O ×1 at 0.0212 0.4801 0.7608; neighbours 3 Mo at 2.01–2.11 Å, 1 Ca at 2.27 Å
O ×1 at 0.3358 0.3578 0.9285; neighbours 3 Mo at 1.95–2.12 Å, 1 Ca at 2.33 Å
Volume 86.4 Å³ per formula unit, formation energy -320 kcal/mol

LiPu2TeO2
Space group Cm (No. 8), 12 atoms in the conventional cell
Cell: a = 5.650 Å, b = 5.650 Å, c = 7.194 Å, β = 113.05 °
Li ×2 at 0.6807 0.5000 0.3663; neighbours 4 O at 2.14–2.16 Å, 1 Te at 2.53 Å
Pu ×2 at 0.1539 0.5000 0.3098; neighbours 4 O at 2.31 Å, 4 Te at 3.55 Å
Pu ×2 at 0.8705 0.5000 0.7382; neighbours 4 O at 2.60 Å, 4 Te at 3.26 Å
Te ×2 at 0.4926 0.5000 0.9836; neighbours 1 Li at 2.53 Å, 8 Pu at 3.26–3.56 Å
O ×4 at 0.9928 0.7502 0.4862; neighbours 2 Li at 2.14–2.16 Å, 4 Pu at 2.31–2.61 Å
Volume 105.7 Å³ per formula unit, formation energy -312 kcal/mol

---

# XDyRh2 (Fm-3m), X = Pm, Gd, Er, Tm and Yb

- PmDyRh2: a 6.846 Å, X–Rh distance 2.96 Å, formation energy −72 kcal/mol
- GdDyRh2: a 6.814 Å, X–Rh distance 2.95 Å, formation energy −74 kcal/mol
- ErDyRh2: a 6.743 Å, X–Rh distance 2.92 Å, formation energy −82 kcal/mol
- TmDyRh2: a 6.732 Å, X–Rh distance 2.91 Å, formation energy −83 kcal/mol
- YbDyRh2: a 6.721 Å, X–Rh distance 2.91 Å, formation energy −68 kcal/mol